# Crystal structures (computed, from a machine-learned potential, ±3 kJ/mol per atom)

### LiMn3B3O9
Space group P-1 (No. 2), 32 atoms in the conventional cell
Cell: a = 5.344 Å, b = 7.737 Å, c = 9.094 Å, α = 102.51 °, β = 106.69 °, γ = 91.78 °
Li ×2 at 0.3278 0.4056 0.3227
Mn ×2 at 0.2494 0.6346 0.0992
Mn ×2 at 0.4141 0.0318 0.2052
Mn ×2 at 0.9212 0.2863 0.4703
B ×2 at 0.7787 0.5232 0.2195
B ×2 at 0.8913 0.1658 0.1438
B ×2 at 0.4778 0.2260 0.5764
O ×2 at 0.5210 0.5090 0.2091
O ×2 at 0.3362 0.8119 0.2928
O ×2 at 0.7927 0.1342 0.2628
O ×2 at 0.8684 0.5414 0.0945
O ×2 at 0.1478 0.2006 0.1680
O ×2 at 0.7079 0.1721 0.0017
O ×2 at 0.0288 0.4924 0.6447
O ×2 at 0.2199 0.1784 0.5473
O ×2 at 0.4363 0.7016 0.5279
Volume 175.0 Å³ per formula unit, formation energy -3596 kJ/mol

### Li2Mn3B3O9
Space group P1 (No. 1), 68 atoms in the conventional cell
Cell: a = 6.135 Å, b = 8.530 Å, c = 14.085 Å, α = 89.47 °, β = 88.89 °, γ = 70.57 °
Li: neighbours 4 O at 1.82–2.09 Å
Mn: neighbours 5 O at 1.89–2.29 Å
B: neighbours 3 O at 1.34–1.40 Å
O: neighbours 1 B at 1.34–1.40 Å, 1 to 2 Mn at 1.89–2.29 Å, 0 to 2 Li at 1.82–2.09 Å
Volume 173.7 Å³ per formula unit, formation energy -3915 kJ/mol

### LiMnBO4
Space group Pnma (No. 62), 28 atoms in the conventional cell
Cell: a = 9.806 Å, b = 5.740 Å, c = 4.289 Å
Li ×4 at 0.7755 0.7500 0.9846
Mn ×4 at 0.0000 0.0000 0.5000
B ×4 at 0.9126 0.2500 0.9122
O ×4 at 0.9404 0.7500 0.2525
O ×4 at 0.9219 0.2500 0.2511
O ×8 at 0.8564 0.4603 0.7809
Volume 60.3 Å³ per formula unit, formation energy -1525 kJ/mol

### Li2MnB2O6
Space group P2_1/c (No. 14), 44 atoms in the conventional cell
Cell: a = 5.137 Å, b = 8.248 Å, c = 10.580 Å, β = 114.88 °
Li ×4 at 0.4208 0.6683 0.6199
Li ×4 at 0.9446 0.9502 0.1231
Mn ×4 at 0.0576 0.2793 0.1308
B ×4 at 0.4805 0.3111 0.6206
B ×4 at 0.9393 0.6269 0.1295
O ×4 at 0.9021 0.3183 0.9394
O ×4 at 0.2879 0.6513 0.4037
O ×4 at 0.7477 0.9150 0.9025
O ×4 at 0.5719 0.6604 0.8369
O ×4 at 0.1991 0.2440 0.3274
O ×4 at 0.0701 0.9720 0.3311
Volume 101.7 Å³ per formula unit, formation energy -2499 kJ/mol